## Relaxed crystal structures (computed, machine-learned potential, ±0.05 eV/atom)

Pt3Pb
Space group Pm-3m (No. 221), 4 atoms in the conventional cell
Cell: a = 4.042 Å
Pt ×3; neighbours 8 Pt at 2.86 Å, 4 Pb at 2.86 Å
Pb ×1; neighbours 12 Pt at 2.86 Å
Volume 66.0 Å³ per formula unit, formation energy −0.098 eV/atom
Same arrangement of atoms: CrCo3, Rb3Cd, Eu3Te, HgBi3

Pt5SiPb
Space group P4/mmm (No. 123), 7 atoms in the conventional cell
Cell: a = 3.957 Å, c = 7.120 Å
Si ×1; neighbours 8 Pt at 2.43 Å
Pt ×4; neighbours 2 Si at 2.43 Å, 7 Pt at 2.80–2.92 Å, 2 Pb at 2.92 Å
Pt ×1; neighbours 4 Pb at 2.80 Å, 8 Pt at 2.92 Å
Pb ×1; neighbours 12 Pt at 2.80–2.92 Å
Volume 111.5 Å³ per formula unit, formation energy −0.344 eV/atom
Same arrangement of atoms: MgPt5P, MgPd5P, Pd5SiSn, Pt5CdAs

* * *

### Y2PtPb
Space group Imm2 (No. 44), 8 atoms in the conventional cell
Cell: a = 4.657 Å, b = 7.650 Å, c = 5.511 Å
Y ×4; neighbours 3 Pt at 2.91–2.98 Å, 4 Pb at 3.15–3.25 Å, 8 Y at 3.40–4.66 Å
Pt ×2; neighbours 6 Y at 2.91–2.98 Å, 2 Pb at 3.05 Å
Pb ×2; neighbours 2 Pt at 3.05 Å, 8 Y at 3.15–3.25 Å
Volume 98.2 Å³ per formula unit, formation energy -0.847 eV/atom

### ZrPtPb
Space group F-43m (No. 216), 12 atoms in the conventional cell
Cell: a = 6.529 Å
Zr ×4; neighbours 4 Pb at 2.83 Å, 4 Pt at 2.83 Å
Pt ×4; neighbours 4 Zr at 2.83 Å, 6 Pb at 3.26 Å
Pb ×4; neighbours 4 Zr at 2.83 Å, 6 Pt at 3.26 Å
Volume 69.6 Å³ per formula unit, formation energy -0.088 eV/atom
Same arrangement of atoms: VRhSb, HfNiSn, MnPtSb, RuIrCd